Crystal structures (calculated, ±0.03 eV/atom)

KCeVWO6
Space group F-43m (No. 216), 40 atoms in the conventional cell
Cell: a = 7.801 Å
K ×4 at 0.5000 0.5000 0.5000; neighbours 12 O at 2.76 Å
Ce ×4 at 0.0000 0.5000 0.5000; neighbours 12 O at 2.76 Å
V ×4 at 0.7500 0.2500 0.7500; neighbours 6 O at 1.97 Å
W ×4 at 0.7500 0.7500 0.7500; neighbours 6 O at 1.93 Å
O ×24 at 0.5025 0.2500 0.2500; neighbours 1 W at 1.93 Å, 1 V at 1.97 Å, 2 K at 2.76 Å, 2 Ce at 2.76 Å
Volume 118.7 Å³ per formula unit, formation energy -2.704 eV/atom
Same arrangement of atoms: SrEuNbWO6, NaNdZrTiO6, NaCeHfNbO6, SrNdHfVO6

KCeW2O8
Space group C2/m (No. 12), 48 atoms in the conventional cell
Cell: a = 10.221 Å, b = 10.798 Å, c = 7.508 Å, β = 126.28 °
K ×4 at 0.6895 0.0000 0.0261; neighbours 8 O at 2.55–2.97 Å
Ce ×4 at 0.5000 0.1951 0.5000; neighbours 8 O at 2.44–2.53 Å
W ×4 at 0.2014 0.0000 0.4445; neighbours 6 O at 1.78–2.15 Å
W ×4 at 0.5000 0.3364 0.0000; neighbours 6 O at 1.77–2.19 Å
O ×8 at 0.2191 0.1251 0.2373; neighbours 2 W at 1.91–2.15 Å, 1 Ce at 2.45 Å, 1 K at 2.97 Å
O ×8 at 0.4530 0.2365 0.1419; neighbours 1 W at 1.77 Å, 1 Ce at 2.48 Å, 1 K at 2.84 Å
O ×8 at 0.8295 0.8733 0.4336; neighbours 1 W at 1.78 Å, 1 Ce at 2.44 Å, 1 K at 2.85 Å
O ×4 at 0.9842 0.0000 0.1579; neighbours 3 W at 1.98–2.19 Å, 1 K at 2.55 Å
O ×4 at 0.5753 0.0000 0.3936; neighbours 1 W at 1.84 Å, 2 Ce at 2.53 Å, 1 K at 2.68 Å
Volume 167.0 Å³ per formula unit, formation energy -2.726 eV/atom

KCeZr2O6
Space group Cm (No. 8), 20 atoms in the conventional cell
Cell: a = 8.132 Å, b = 8.080 Å, c = 5.790 Å, β = 134.19 °
K ×2 at 0.4951 0.5000 0.9954; neighbours 12 O at 2.60–3.24 Å
Ce ×2 at 0.9778 0.5000 0.9992; neighbours 10 O at 2.40–3.37 Å
Zr ×4 at 0.9972 0.7508 0.4997; neighbours 6 O at 2.06–2.13 Å
O ×2 at 0.5571 0.5000 0.5003; neighbours 2 Zr at 2.07 Å, 1 Ce at 2.50 Å, 2 K at 2.60–3.24 Å
O ×2 at 0.9886 0.5000 0.5959; neighbours 2 Zr at 2.12 Å, 1 Ce at 2.40 Å, 2 K at 2.96–3.01 Å
O ×4 at 0.7647 0.2827 0.0004; neighbours 2 Zr at 2.09 Å, 2 Ce at 2.47–3.26 Å, 2 K at 2.79–2.97 Å
O ×4 at 0.2288 0.6919 0.4543; neighbours 2 Zr at 2.06–2.13 Å, 2 Ce at 2.45–3.37 Å, 2 K at 2.73–3.14 Å
Volume 136.4 Å³ per formula unit, formation energy -3.518 eV/atom

K3CeP2S8
Space group P2_1/c (No. 14), 56 atoms in the conventional cell
Cell: a = 9.060 Å, b = 16.834 Å, c = 9.443 Å, β = 90.42 °
P ×4 at 0.9758 0.0987 0.7236; neighbours 4 S at 2.00–2.07 Å
P ×4 at 0.4918 0.3963 0.7527; neighbours 4 S at 2.00–2.06 Å
S ×4 at 0.7111 0.1193 0.2206; neighbours 1 P at 2.03 Å, 1 Ce at 2.95 Å, 3 K at 3.19–3.64 Å
S ×4 at 0.8116 0.6291 0.8215; neighbours 1 P at 2.04 Å, 1 Ce at 2.90 Å, 3 K at 3.25–3.37 Å
S ×4 at 0.5498 0.0163 0.7546; neighbours 1 P at 2.06 Å, 2 Ce at 3.13–3.31 Å, 3 K at 3.24–3.62 Å
S ×4 at 0.3703 0.1759 0.1307; neighbours 1 P at 2.00 Å, 5 K at 3.10–3.81 Å
S ×4 at 0.0397 0.0216 0.3184; neighbours 1 P at 2.07 Å, 2 Ce at 2.97–3.20 Å, 3 K at 3.35–3.85 Å
S ×4 at 0.8366 0.1589 0.5912; neighbours 1 P at 2.04 Å, 1 Ce at 2.87 Å, 3 K at 3.42–3.63 Å
S ×4 at 0.9342 0.3744 0.4262; neighbours 1 P at 2.00 Å, 4 K at 3.12–3.23 Å
S ×4 at 0.4604 0.1267 0.4641; neighbours 1 P at 2.06 Å, 2 Ce at 2.98–3.06 Å, 2 K at 3.30–3.50 Å
K ×4 at 0.6208 0.2956 0.3767; neighbours 9 S at 3.17–3.81 Å
K ×4 at 0.1202 0.2130 0.3751; neighbours 8 S at 3.23–3.79 Å
K ×4 at 0.2318 0.0284 0.9840; neighbours 9 S at 3.10–3.85 Å
Ce ×4 at 0.7256 0.4856 0.9703; neighbours 9 S at 2.87–3.31 Å
Volume 360.1 Å³ per formula unit, formation energy -1.266 eV/atom